Relaxed crystal structures (computed, ±1.2 kcal/mol per atom)

Ho2FeSi2
Space group P-3m1 (No. 164), 5 atoms in the conventional cell
Cell: a = 3.864 Å, c = 7.715 Å
Ho ×2 at 0.6667 0.3333 0.6897; neighbours 4 Si at 2.83–3.04 Å, 3 Fe at 3.27 Å, 9 Ho at 3.68–3.86 Å
Fe ×1 at 0.0000 0.0000 0.0000; neighbours 6 Si at 2.32 Å, 6 Ho at 3.27 Å
Si ×2 at 0.6667 0.3333 0.0838; neighbours 3 Fe at 2.32 Å, 3 Si at 2.58 Å, 4 Ho at 2.83–3.04 Å
Volume 99.8 Å³ per formula unit, formation energy −55 kcal/mol

HoFe10Si2
Space group Immm (No. 71), 26 atoms in the conventional cell
Cell: a = 4.744 Å, b = 8.295 Å, c = 8.369 Å
Ho ×2 at 0.0000 0.0000 0.5000; neighbours 16 Fe at 2.95–3.18 Å, 4 Si at 3.06 Å, 2 Ho at 4.74 Å
Fe ×4 at 0.5000 0.5000 0.3605; neighbours 11 Fe at 2.34–2.90 Å, 2 Si at 2.60 Å, 1 Ho at 3.02 Å
Fe ×4 at 0.0000 0.3551 0.5000; neighbours 11 Fe at 2.40–2.90 Å, 2 Si at 2.55 Å, 1 Ho at 2.95 Å
Fe ×4 at 0.5000 0.7892 0.5000; neighbours 9 Fe at 2.43–3.50 Å, 2 Si at 2.61 Å, 2 Ho at 2.95 Å
Fe ×8 at 0.2500 0.7500 0.7500; neighbours 8 Fe at 2.37–2.56 Å, 2 Si at 2.39 Å, 2 Ho at 3.18 Å
Si ×4 at 0.0000 0.5000 0.7682; neighbours 10 Fe at 2.39–2.61 Å, 2 Ho at 3.06 Å
Volume 164.7 Å³ per formula unit, formation energy −58 kcal/mol

Ho2Fe9Si3
Space group Amm2 (No. 38), 28 atoms in the conventional cell
Cell: a = 3.833 Å, b = 9.991 Å, c = 10.098 Å
Ho ×2 at 0.5000 0.0000 0.4953; neighbours 4 Si at 2.83–2.93 Å, 14 Fe at 2.92–3.28 Å, 2 Ho at 3.83 Å
Ho ×2 at 0.0000 0.0000 0.9996; neighbours 13 Fe at 2.81–3.20 Å, 5 Si at 2.87–2.89 Å, 2 Ho at 3.83 Å
Fe ×4 at 0.0000 0.2264 0.6337; neighbours 3 Si at 2.41 Å, 7 Fe at 2.49–3.10 Å, 3 Ho at 3.05–3.28 Å
Fe ×4 at 0.0000 0.7778 0.3748; neighbours 2 Si at 2.38 Å, 7 Fe at 2.43–2.67 Å, 3 Ho at 3.05–3.18 Å
Fe ×4 at 0.5000 0.8698 0.7805; neighbours 3 Si at 2.38–2.41 Å, 6 Fe at 2.50–2.61 Å, 3 Ho at 3.16–3.20 Å
Fe ×4 at 0.5000 0.1283 0.2164; neighbours 1 Si at 2.35 Å, 8 Fe at 2.39–2.67 Å, 3 Ho at 3.09–3.18 Å
Fe ×2 at 0.0000 0.0000 0.2775; neighbours 8 Fe at 2.39–3.10 Å, 3 Ho at 2.81–2.92 Å
Si ×2 at 0.0000 0.0000 0.7154; neighbours 6 Fe at 2.41 Å, 3 Ho at 2.87–2.93 Å
Si ×4 at 0.5000 0.7164 0.5006; neighbours 6 Fe at 2.35–2.41 Å, 3 Ho at 2.83–2.89 Å
Volume 193.4 Å³ per formula unit, formation energy −85 kcal/mol

Ho4FeSn8
Space group Pmm2 (No. 25), 13 atoms in the conventional cell
Cell: a = 4.351 Å, b = 4.391 Å, c = 16.328 Å
Ho ×1 at 0.0000 0.0000 0.0941; neighbours 10 Sn at 3.14–3.42 Å, 1 Fe at 3.47 Å, 6 Ho at 3.82–4.39 Å
Ho ×1 at 0.0000 0.5000 0.6063; neighbours 10 Sn at 3.13–3.28 Å, 6 Ho at 4.11–4.39 Å
Ho ×1 at 0.5000 0.5000 0.3929; neighbours 10 Sn at 3.26–3.72 Å, 4 Fe at 3.40 Å, 6 Ho at 4.11–4.39 Å
Ho ×1 at 0.5000 0.0000 0.9015; neighbours 10 Sn at 3.13–3.39 Å, 6 Ho at 3.82–4.39 Å
Fe ×1 at 0.0000 0.0000 0.3066; neighbours 5 Sn at 2.46–2.50 Å, 5 Ho at 3.40–3.47 Å
Sn ×1 at 0.0000 0.0000 0.4573; neighbours 1 Fe at 2.46 Å, 2 Sn at 2.92 Å, 6 Ho at 3.26 Å
Sn ×1 at 0.0000 0.5000 0.9332; neighbours 2 Sn at 3.00 Å, 6 Ho at 3.13–3.42 Å
Sn ×1 at 0.5000 0.5000 0.0599; neighbours 2 Sn at 3.00 Å, 6 Ho at 3.14–3.39 Å
Sn ×1 at 0.5000 0.0000 0.5767; neighbours 2 Sn at 2.92 Å, 6 Ho at 3.13–3.72 Å
Sn ×1 at 0.0000 0.5000 0.2334; neighbours 2 Fe at 2.50 Å, 4 Sn at 3.09 Å, 4 Ho at 3.16–3.39 Å
Sn ×1 at 0.0000 0.0000 0.7521; neighbours 4 Sn at 3.09 Å, 4 Ho at 3.24–3.27 Å
Sn ×1 at 0.5000 0.0000 0.2329; neighbours 2 Fe at 2.49 Å, 4 Sn at 3.09 Å, 4 Ho at 3.14–3.41 Å
Sn ×1 at 0.5000 0.5000 0.7561; neighbours 4 Sn at 3.09 Å, 4 Ho at 3.23–3.27 Å
Volume 312.0 Å³ per formula unit, formation energy −181 kcal/mol